# Crystal structure (computed, machine-learned potential, ±0.03 eV/atom)

Rb2NaSbCl6
Space group Fm-3m (No. 225), 40 atoms in the conventional cell
Cell: a = 10.556 Å
Rb ×8 at 0.7500 0.2500 0.7500; neighbours 12 Cl at 3.73 Å
Na ×4 at 0.5000 0.5000 0.0000; neighbours 6 Cl at 2.67 Å
Sb ×4 at 0.0000 0.0000 0.5000; neighbours 6 Cl at 2.61 Å
Cl ×24 at 0.7475 0.0000 0.0000; neighbours 1 Sb at 2.61 Å, 1 Na at 2.67 Å, 4 Rb at 3.73 Å
Volume 294.1 Å³ per formula unit, formation energy -1.732 eV/atom
Same arrangement of atoms: Sr2PrGeO6, Ba2MgMoO6, Rb2KTlBr6, Cs2CuNdI6

* * *

# Crystal structures (±1.2 kcal/mol per atom)

Ba3Sm
Space group I4/mmm (No. 139), 8 atoms in the conventional cell
Cell: a = 6.198 Å, c = 12.286 Å
Ba ×4 at 0.0000 0.5000 0.2500; neighbours 8 Ba at 4.36–4.38 Å, 4 Sm at 4.36 Å
Ba ×2 at 0.5000 0.5000 0.0000; neighbours 8 Ba at 4.36 Å, 4 Sm at 4.38 Å
Sm ×2 at 0.0000 0.0000 0.0000; neighbours 12 Ba at 4.36–4.38 Å
Volume 236.0 Å³ per formula unit, formation energy 9 kcal/mol

---

RuH6CNI3
Space group P1 (No. 1), 48 atoms in the conventional cell
Cell: a = 7.394 Å, b = 7.434 Å, c = 13.845 Å, α = 84.80 °, β = 86.10 °, γ = 89.80 °
H ×1 at 0.0836 0.2900 0.7606; neighbours 1 C at 1.08 Å
H ×1 at 0.1361 0.5044 0.6959; neighbours 1 C at 1.09 Å
H ×1 at 0.9201 0.4460 0.8847; neighbours 1 N at 1.03 Å
H ×1 at 0.9555 0.6428 0.8198; neighbours 1 N at 1.03 Å
H ×1 at 0.1280 0.5292 0.8665; neighbours 1 N at 1.03 Å
H ×1 at 0.3843 0.9066 0.7389; neighbours 1 C at 1.09 Å
H ×1 at 0.3732 0.1432 0.7071; neighbours 1 C at 1.09 Å
H ×1 at 0.5548 0.9774 0.8773; neighbours 1 N at 1.03 Å
H ×1 at 0.5590 0.1933 0.8352; neighbours 1 N at 1.03 Å
H ×1 at 0.6637 0.0388 0.7707; neighbours 1 N at 1.03 Å
H ×1 at 0.6080 0.8776 0.1985; neighbours 1 C at 1.09 Å
H ×1 at 0.4413 0.0512 0.1928; neighbours 1 C at 1.08 Å
H ×1 at 0.5891 0.8912 0.3744; neighbours 1 N at 1.03 Å
H ×1 at 0.4413 0.0565 0.3649; neighbours 1 N at 1.02 Å
H ×1 at 0.6503 0.0874 0.3160; neighbours 1 N at 1.02 Å
H ×1 at 0.0737 0.6405 0.1891; neighbours 1 C at 1.08 Å
H ×1 at 0.8576 0.6642 0.2522; neighbours 1 C at 1.08 Å
H ×1 at 0.1431 0.4053 0.3091; neighbours 1 N at 1.02 Å
H ×1 at 0.9425 0.4201 0.3684; neighbours 1 N at 1.02 Å
H ×1 at 0.0864 0.5881 0.3638; neighbours 1 N at 1.02 Å
H ×1 at 0.3850 0.8346 0.2530; neighbours 1 C at 1.08 Å
H ×1 at 0.2678 0.0464 0.8201; neighbours 1 C at 1.09 Å
H ×1 at 0.9088 0.4249 0.7092; neighbours 1 C at 1.09 Å
H ×1 at 0.9118 0.4625 0.1960; neighbours 1 C at 1.08 Å
Ru ×1 at 0.0127 0.0190 0.0818; neighbours 5 I at 2.70–2.95 Å
Ru ×1 at 0.4831 0.4760 0.4589; neighbours 5 I at 2.72–2.88 Å
Ru ×1 at 0.9741 0.9702 0.4949; neighbours 6 I at 2.72–2.78 Å
Ru ×1 at 0.5118 0.5180 0.0507; neighbours 6 I at 2.71–2.80 Å
C ×1 at 0.9644 0.5708 0.2335; neighbours 3 H at 1.08 Å, 1 N at 1.47 Å
C ×1 at 0.3814 0.0385 0.7667; neighbours 3 H at 1.09 Å, 1 N at 1.48 Å
C ×1 at 0.4910 0.9350 0.2362; neighbours 3 H at 1.08 Å, 1 N at 1.48 Å
C ×1 at 0.0365 0.4267 0.7435; neighbours 3 H at 1.08 Å, 1 N at 1.48 Å
I ×1 at 0.0176 0.0343 0.2937; neighbours 2 Ru at 2.78–2.95 Å
I ×1 at 0.5150 0.5422 0.8514; neighbours 1 Ru at 2.75 Å
I ×1 at 0.9495 0.9238 0.6926; neighbours 1 Ru at 2.72 Å
I ×1 at 0.4976 0.4431 0.2527; neighbours 2 Ru at 2.80–2.88 Å
I ×1 at 0.1976 0.3330 0.0493; neighbours 2 Ru at 2.70 Å
I ×1 at 0.7790 0.6581 0.5042; neighbours 2 Ru at 2.72 Å
I ×1 at 0.7170 0.2184 0.0293; neighbours 2 Ru at 2.72–2.74 Å
I ×1 at 0.2849 0.7666 0.5108; neighbours 2 Ru at 2.73–2.76 Å
I ×1 at 0.8144 0.7395 0.0212; neighbours 2 Ru at 2.77 Å
I ×1 at 0.1808 0.2677 0.5191; neighbours 2 Ru at 2.75 Å
I ×1 at 0.3150 0.8356 0.0303; neighbours 2 Ru at 2.70–2.77 Å
I ×1 at 0.6692 0.1735 0.5248; neighbours 2 Ru at 2.74 Å
N ×1 at 0.0383 0.4913 0.3240; neighbours 3 H at 1.02 Å, 1 C at 1.47 Å
N ×1 at 0.5506 0.0637 0.8154; neighbours 3 H at 1.03 Å, 1 C at 1.48 Å
N ×1 at 0.5463 0.9961 0.3283; neighbours 3 H at 1.02 Å, 1 C at 1.48 Å
N ×1 at 0.0081 0.5161 0.8346; neighbours 3 H at 1.03 Å, 1 C at 1.48 Å
Volume 189.0 Å³ per formula unit, formation energy −38 kcal/mol